Lowest-energy products of mixtures of solids, 0 K (calculated, machine-learned potential)

GeS2 + As2S3: no products of lower energy found
NbF5 + Ni: no products of lower energy found
ErF3 + Pt: no products of lower energy found
Gd2Se3 + Fe: no products of lower energy found

---

CrCl3 + HCl: no products of lower energy found
ReCl4 + 2 Mg = Re + 2 MgCl2   -946 ± 13 kJ/mol
Ho2S3 + Sc = 2 HoS + ScS   -125 ± 20 kJ/mol
B2O3 + Mo: no products of lower energy found
OsS2 + Sb2S3: no products of lower energy found
LuI3 + SnI4: no products of lower energy found
MgCl2 + TlCl3: no products of lower energy found
Na2Te + Cd: no products of lower energy found
CdBr2 + GeBr4: no products of lower energy found
BaO + CoO = BaCoO2   -17 ± 6 kJ/mol

---

La2S3 + MnS: no products of lower energy found

RuCl3 + Er = Ru + ErCl3
Formation energies (eV): RuCl3 -2.66; Er 0.00; Ru 0.00; ErCl3 -10.05.
ΔE = 1×(0.00) + 1×(-10.05) − 1×(-2.66) − 1×(0.00) = -7.39 ± 0.1 eV

Zr3N4 + GdN: no products of lower energy found

CdTe + Ga2Te3 = CdGa2Te4
Formation energies (eV): CdTe -1.06; Ga2Te3 -2.04; CdGa2Te4 -3.27.
ΔE = 1×(-3.27) − 1×(-1.06) − 1×(-2.04) = -0.17 ± 0.2 eV

SrCl2 + W: no products of lower energy found

4 Bi2Se3 + 6 Pu = 4 Bi + Bi4Se3 + 3 Pu2Se3
Formation energies (eV): Bi2Se3 -1.53; Pu 0.00; Bi 0.00; Bi4Se3 -1.66; Pu2Se3 -9.86.
ΔE = 4×(0.00) + 1×(-1.66) + 3×(-9.86) − 4×(-1.53) − 6×(0.00) = -25.12 ± 1 eV

---

3 OsS2 + 4 Gd ⟶ 3 Os + 2 Gd2S3   -1893 ± 40 kJ/mol
GeI2 + Cd ⟶ Ge + CdI2   -116 ± 8 kJ/mol
Y2S3 + Mg ⟶ MgS + 2 YS   -44 ± 20 kJ/mol
TcF4 + LuF3: no products of lower energy found

---

Ta3N5 + NH3: no products of lower energy found
BeS + Ni: no products of lower energy found
2 Pr2O3 + 3 Th -> 4 Pr + 3 ThO2   -1.11 ± 0.3 eV
H2Se + GeSe -> H2 + GeSe2   -0.50 ± 0.3 eV
TaI5 + PmI3: no products of lower energy found
NdF3 + FeF2: no products of lower energy found

---

MoO2 + Ni: no products of lower energy found
2 Cs2O + Al = 3 Cs + CsAlO2   -107 ± 3 kcal/mol
IrI3 + Pt: no products of lower energy found
PtO2 + Nb2O5: no products of lower energy found
FeS + BeS: no products of lower energy found
SrI2 + TbI3: no products of lower energy found
AcCl3 + Sc: no products of lower energy found
2 H2Se + Ce = 2 H2 + CeSe2   -136 ± 9 kcal/mol